Relaxed crystal structures (calculated, ±1.2 kcal/mol per atom)

### Nb4As3
Space group Cmcm (No. 63), 56 atoms in the conventional cell
Cell: a = 3.496 Å, b = 14.681 Å, c = 18.750 Å
Nb ×8 at 0.0000 0.2621 0.6604; neighbours 6 As at 2.54–2.76 Å, 8 Nb at 3.10–3.69 Å
Nb ×8 at 0.0000 0.4670 0.6199; neighbours 5 As at 2.57–2.65 Å, 9 Nb at 2.89–3.50 Å
Nb ×8 at 0.0000 0.3307 0.4713; neighbours 5 As at 2.63–2.71 Å, 11 Nb at 3.09–3.69 Å
Nb ×4 at 0.0000 0.0000 0.5000; neighbours 4 As at 2.63–2.73 Å, 10 Nb at 2.89–3.50 Å
Nb ×4 at 0.5000 0.4473 0.2500; neighbours 6 As at 2.57–2.71 Å, 8 Nb at 3.25–3.50 Å
As ×8 at 0.0000 0.0982 0.6175; neighbours 7 Nb at 2.54–2.63 Å
As ×8 at 0.0000 0.1571 0.4223; neighbours 8 Nb at 2.62–2.73 Å
As ×4 at 0.0000 0.3080 0.2500; neighbours 6 Nb at 2.63–2.69 Å
As ×4 at 0.5000 0.0886 0.2500; neighbours 6 Nb at 2.57–2.76 Å
Volume 120.3 Å³ per formula unit, formation energy -120 kcal/mol

### NbAs
Space group I4_1md (No. 109), 8 atoms in the conventional cell
Cell: a = 3.445 Å, c = 11.645 Å
Nb ×4 at 0.5000 0.5000 0.2494; neighbours 6 As at 2.61 Å, 8 Nb at 3.38–3.45 Å
As ×4 at 0.0000 0.0000 0.1676; neighbours 6 Nb at 2.61 Å
Volume 34.6 Å³ per formula unit, formation energy -38 kcal/mol
Same arrangement of atoms: NbP, TaAs, TaP

### NbAs3
Space group I4mm (No. 107), 8 atoms in the conventional cell
Cell: a = 3.566 Å, c = 12.506 Å
Nb ×2 at 0.5000 0.5000 0.4389; neighbours 8 As at 2.72–2.77 Å, 4 Nb at 3.57 Å
As ×4 at 0.0000 0.5000 0.2696; neighbours 4 As at 2.52 Å, 2 Nb at 2.77 Å
As ×2 at 0.5000 0.5000 0.0205; neighbours 4 Nb at 2.72 Å
Volume 79.5 Å³ per formula unit, formation energy -11 kcal/mol

### NbNiAs2
Space group Pnma (No. 62), 16 atoms in the conventional cell
Cell: a = 5.596 Å, b = 3.503 Å, c = 12.443 Å
Nb ×4 at 0.4885 0.2500 0.8288; neighbours 7 As at 2.61–2.78 Å, 3 Ni at 2.93–3.04 Å, 4 Nb at 3.42–3.50 Å
Ni ×4 at 0.4778 0.2500 0.5874; neighbours 5 As at 2.36–2.45 Å, 2 Ni at 2.80 Å, 3 Nb at 2.93–3.04 Å
As ×4 at 0.3559 0.2500 0.3095; neighbours 2 Ni at 2.36 Å, 4 Nb at 2.61 Å
As ×4 at 0.3061 0.2500 0.0366; neighbours 3 Ni at 2.40–2.45 Å, 3 Nb at 2.68–2.78 Å
Volume 61.0 Å³ per formula unit, formation energy -56 kcal/mol

### NbNiAs
Space group Pnma (No. 62), 12 atoms in the conventional cell
Cell: a = 6.276 Å, b = 3.696 Å, c = 7.264 Å
Nb ×4 at 0.5191 0.2500 0.6653; neighbours 5 As at 2.67–2.71 Å, 6 Ni at 2.83–3.08 Å, 6 Nb at 3.04–3.70 Å
Ni ×4 at 0.6573 0.2500 0.0719; neighbours 4 As at 2.35–2.37 Å, 6 Nb at 2.83–3.08 Å, 2 Ni at 2.90 Å
As ×4 at 0.2853 0.2500 0.1209; neighbours 4 Ni at 2.35–2.37 Å, 5 Nb at 2.67–2.71 Å
Volume 42.1 Å³ per formula unit, formation energy -46 kcal/mol

### Nb9As2O25
Space group P1 (No. 1), 36 atoms in the conventional cell
Cell: a = 3.782 Å, b = 11.357 Å, c = 11.675 Å, α = 87.03 °, β = 82.35 °, γ = 83.47 °
Nb ×1 at 0.9603 0.9959 0.0070; neighbours 6 O at 1.78–2.16 Å
Nb ×1 at 0.1022 0.1268 0.6873; neighbours 6 O at 1.79–2.43 Å
Nb ×1 at 0.8886 0.8739 0.3196; neighbours 6 O at 1.83–2.29 Å
Nb ×1 at 0.2047 0.6896 0.8806; neighbours 6 O at 1.83–2.29 Å
Nb ×1 at 0.8047 0.3103 0.1191; neighbours 6 O at 1.83–2.29 Å
Nb ×1 at 0.3101 0.8180 0.5693; neighbours 6 O at 1.83–2.43 Å
Nb ×1 at 0.6898 0.1857 0.4326; neighbours 6 O at 1.82–2.42 Å
Nb ×1 at 0.1665 0.5576 0.1858; neighbours 6 O at 1.81–2.41 Å
Nb ×1 at 0.8401 0.4427 0.8143; neighbours 6 O at 1.81–2.40 Å
As ×1 at 0.8181 0.4726 0.4282; neighbours 2 O at 1.71–1.73 Å, 2 As at 2.45–2.77 Å
As ×1 at 0.1822 0.5291 0.5713; neighbours 2 O at 1.71 Å, 2 As at 2.45–2.77 Å
O ×1 at 0.2043 0.1637 0.4793; neighbours 3 Nb at 1.89–2.43 Å
O ×1 at 0.8007 0.8354 0.5152; neighbours 3 Nb at 1.91–2.29 Å
O ×1 at 0.3081 0.4973 0.8241; neighbours 3 Nb at 1.96–2.29 Å
O ×1 at 0.6984 0.5021 0.1765; neighbours 3 Nb at 1.96–2.29 Å
O ×1 at 0.3845 0.8492 0.3606; neighbours 3 Nb at 1.95–2.43 Å
O ×1 at 0.6130 0.1500 0.6400; neighbours 3 Nb at 1.98–2.42 Å
O ×1 at 0.2633 0.3539 0.1294; neighbours 3 Nb at 1.88–2.41 Å
O ×1 at 0.7450 0.6455 0.8711; neighbours 3 Nb at 1.88–2.40 Å
O ×1 at 0.1714 0.9734 0.6254; neighbours 2 Nb at 1.90 Å
O ×1 at 0.8314 0.0259 0.3683; neighbours 2 Nb at 1.83–1.99 Å
O ×1 at 0.2184 0.6194 0.0348; neighbours 2 Nb at 1.86–1.94 Å
O ×1 at 0.7893 0.3793 0.9652; neighbours 2 Nb at 1.86–1.93 Å
O ×1 at 0.2823 0.6634 0.5084; neighbours 1 As at 1.72 Å, 1 Nb at 1.95 Å
O ×1 at 0.7187 0.3378 0.4934; neighbours 1 As at 1.73 Å, 1 Nb at 1.92 Å
O ×1 at 0.1954 0.4460 0.3310; neighbours 1 As at 1.71 Å, 1 Nb at 2.07 Å
O ×1 at 0.8073 0.5539 0.6699; neighbours 1 As at 1.71 Å, 1 Nb at 2.06 Å
O ×1 at 0.4952 0.0038 0.9914; neighbours 2 Nb at 1.78–2.02 Å
O ×1 at 0.0472 0.0793 0.8365; neighbours 2 Nb at 1.79–2.16 Å
O ×1 at 0.9393 0.9187 0.1612; neighbours 2 Nb at 1.88–1.96 Å
O ×1 at 0.1000 0.8411 0.9311; neighbours 2 Nb at 1.83–2.00 Å
O ×1 at 0.9077 0.1575 0.0713; neighbours 2 Nb at 1.83–2.00 Å
O ×1 at 0.2970 0.7498 0.7151; neighbours 2 Nb at 1.83–2.02 Å
O ×1 at 0.7105 0.2510 0.2863; neighbours 2 Nb at 1.82–2.03 Å
O ×1 at 0.0261 0.6908 0.2658; neighbours 2 Nb at 1.81–2.19 Å
O ×1 at 0.9779 0.3097 0.7338; neighbours 2 Nb at 1.81–2.16 Å
Volume 493.4 Å³ per formula unit, formation energy -2099 kcal/mol

### Nb5Pd4As4
Space group I4/m (No. 87), 26 atoms in the conventional cell
Cell: a = 10.424 Å, c = 3.784 Å
Nb ×8 at 0.3802 0.6905 0.0000; neighbours 5 As at 2.64–2.90 Å, 4 Pd at 2.94–3.05 Å, 8 Nb at 3.01–3.78 Å
Nb ×2 at 0.5000 0.5000 0.5000; neighbours 4 As at 2.65 Å, 10 Nb at 3.01–3.78 Å
As ×8 at 0.4332 0.2550 0.5000; neighbours 3 Pd at 2.44–2.49 Å, 6 Nb at 2.64–2.90 Å
Pd ×8 at 0.5944 0.8895 0.0000; neighbours 3 As at 2.44–2.49 Å, 5 Pd at 2.86–3.03 Å, 4 Nb at 2.94–3.05 Å
Volume 205.6 Å³ per formula unit, formation energy -192 kcal/mol
Same arrangement of atoms: Nb5Pd4P4, Zr5Zn4Si4

### Rb7NbAs4
Space group Pmn2_1 (No. 31), 24 atoms in the conventional cell
Cell: a = 10.484 Å, b = 9.456 Å, c = 8.526 Å
Rb ×2 at 0.5000 0.5368 0.8690; neighbours 11 Rb at 3.38–5.27 Å, 6 As at 3.58–4.20 Å, 1 Nb at 3.58 Å
Rb ×4 at 0.7875 0.3329 0.7052; neighbours 4 As at 3.32–3.55 Å, 11 Rb at 3.70–5.38 Å, 1 Nb at 4.19 Å
Rb ×2 at 0.5000 0.4057 0.3953; neighbours 3 As at 3.38–3.45 Å, 11 Rb at 3.70–5.27 Å, 1 Nb at 4.01 Å
Rb ×4 at 0.2077 0.9664 0.8769; neighbours 6 As at 3.53–3.97 Å, 9 Rb at 3.74–5.09 Å, 2 Nb at 3.80–4.12 Å
Rb ×2 at 0.5000 0.8428 0.6648; neighbours 4 As at 3.26–3.58 Å, 10 Rb at 3.38–5.38 Å, 1 Nb at 4.26 Å
Nb ×2 at 0.5000 0.1772 0.9994; neighbours 4 As at 2.49–2.55 Å, 9 Rb at 3.58–4.26 Å
As ×2 at 0.5000 0.1858 0.7072; neighbours 1 Nb at 2.49 Å, 9 Rb at 3.26–3.97 Å
As ×2 at 0.5000 0.9205 0.0755; neighbours 1 Nb at 2.51 Å, 8 Rb at 3.45–4.03 Å
As ×4 at 0.3003 0.3062 0.0929; neighbours 1 Nb at 2.55 Å, 8 Rb at 3.44–4.20 Å
Volume 422.6 Å³ per formula unit, formation energy -143 kcal/mol